## Relaxed crystal structures (calculated, ±0.05 eV/atom)

CuC2O8
Space group P1 (No. 1), 22 atoms in the conventional cell
Cell: a = 3.414 Å, b = 8.105 Å, c = 11.834 Å, α = 93.88 °, β = 95.33 °, γ = 92.61 °
Cu ×1 at 0.5171 0.4985 0.5018
Cu ×1 at 0.0388 0.9975 0.0010
C ×1 at 0.7732 0.2458 0.7508
C ×1 at 0.2693 0.7557 0.7462
C ×1 at 0.2618 0.7502 0.2522
C ×1 at 0.7384 0.2575 0.2486
O ×1 at 0.5904 0.3410 0.7027
O ×1 at 0.4355 0.8467 0.6933
O ×1 at 0.4457 0.6597 0.3044
O ×1 at 0.5727 0.1637 0.2995
O ×1 at 0.9982 0.4088 0.4737
O ×1 at 0.5195 0.9086 0.9720
O ×1 at 0.0356 0.5886 0.5287
O ×1 at 0.5575 0.0880 0.0278
O ×1 at 0.9562 0.1508 0.7989
O ×1 at 0.1030 0.6647 0.7989
O ×1 at 0.0780 0.8406 0.2000
O ×1 at 0.9033 0.3515 0.1977
O ×1 at 0.9371 0.9334 0.4705
O ×1 at 0.3254 0.4270 0.9774
O ×1 at 0.0262 0.0639 0.5238
O ×1 at 0.4173 0.5576 0.0302
Volume 162.4 Å³ per formula unit, formation energy -0.789 eV/atom

KAsF6
Space group R-3m (No. 166), 24 atoms in the conventional cell
Cell: a = 7.297 Å, c = 7.104 Å
K ×3 at 0.0000 0.0000 0.5000
As ×3 at 0.0000 0.0000 0.0000
F ×18 at 0.2229 0.7771 0.5248
Volume 109.2 Å³ per formula unit, formation energy -2.640 eV/atom
Same arrangement of atoms: BaSiF6, BaGeF6, PbPtF6, PrAlH6

MgCo3CrO8
Space group Cm (No. 8), 26 atoms in the conventional cell
Cell: a = 9.864 Å, b = 5.672 Å, c = 5.542 Å, β = 124.00 °
Mg ×2 at 0.1167 0.0000 0.8693
Cr ×2 at 0.0020 0.5000 0.4776
Co ×4 at 0.2503 0.7492 0.5006
Co ×2 at 0.0003 0.5000 0.0099
O ×2 at 0.2300 0.5000 0.2609
O ×4 at 0.0198 0.7372 0.2717
O ×2 at 0.2369 0.5000 0.7073
O ×4 at 0.4837 0.2198 0.7340
O ×2 at 0.2648 0.0000 0.2852
O ×2 at 0.2666 0.0000 0.7463
Volume 128.5 Å³ per formula unit, formation energy -1.633 eV/atom

Tl3Bi2I9
Space group P2_1/c (No. 14), 56 atoms in the conventional cell
Cell: a = 14.166 Å, b = 7.651 Å, c = 24.212 Å, β = 121.52 °
Tl ×4 at 0.4831 0.0439 0.1181
Tl ×4 at 0.1711 0.9508 0.2132
Tl ×4 at 0.8457 0.5401 0.0482
Bi ×4 at 0.6758 0.0002 0.3437
Bi ×4 at 0.8232 0.4847 0.6548
I ×4 at 0.0264 0.1595 0.2907
I ×4 at 0.4074 0.6111 0.0720
I ×4 at 0.8912 0.3216 0.9215
I ×4 at 0.6408 0.6768 0.5448
I ×4 at 0.6895 0.1650 0.6211
I ×4 at 0.2740 0.1385 0.7619
I ×4 at 0.5676 0.1594 0.7538
I ×4 at 0.2242 0.1719 0.0847
I ×4 at 0.0695 0.8904 0.9175
Volume 559.3 Å³ per formula unit, formation energy -0.515 eV/atom

Na3B5Se9
Space group C2/c (No. 15), 272 atoms in the conventional cell
Cell: a = 21.247 Å, b = 21.256 Å, c = 17.557 Å, β = 127.19 °
Na ×4 at 0.0000 0.6641 0.7500
Na ×8 at 0.7877 0.6257 0.2475
Na ×4 at 0.0000 0.9140 0.2500
Na ×4 at 0.7500 0.2500 0.5000
Na ×4 at 0.0000 0.0000 0.5000
Na ×8 at 0.0395 0.7894 0.4997
Na ×4 at 0.2500 0.7500 0.0000
Na ×8 at 0.2105 0.4600 0.5001
Na ×4 at 0.0000 0.5000 0.5000
B ×8 at 0.1834 0.7126 0.7501
B ×8 at 0.1664 0.6251 0.5825
B ×8 at 0.0186 0.6445 0.5846
B ×8 at 0.8375 0.8081 0.2496
B ×8 at 0.3338 0.3749 0.4172
B ×8 at 0.8375 0.5583 0.7502
B ×8 at 0.8522 0.7261 0.4152
B ×8 at 0.6867 0.4764 0.5847
B ×8 at 0.3161 0.3944 0.0843
B ×8 at 0.3169 0.4624 0.2499
Se ×8 at 0.2172 0.7056 0.6626
Se ×8 at 0.0647 0.7265 0.6655
Se ×8 at 0.0477 0.6334 0.4938
Se ×8 at 0.0428 0.5662 0.6690
Se ×8 at 0.3743 0.3856 0.3370
Se ×8 at 0.7868 0.6358 0.6628
Se ×8 at 0.8936 0.7317 0.3341
Se ×8 at 0.8864 0.8006 0.5059
Se ×8 at 0.8090 0.4820 0.6654
Se ×8 at 0.6301 0.5508 0.4940
Se ×8 at 0.8957 0.6456 0.5000
Se ×8 at 0.7317 0.7081 0.3309
Se ×8 at 0.6505 0.4584 0.6691
Se ×8 at 0.8763 0.1839 0.6687
Se ×8 at 0.3509 0.4763 0.1652
Se ×8 at 0.3544 0.3956 0.9996
Se ×8 at 0.8043 0.4555 0.3374
Se ×8 at 0.1963 0.6167 0.4937
Volume 394.8 Å³ per formula unit, formation energy -0.593 eV/atom

CsY
Space group P-6m2 (No. 187), 2 atoms in the conventional cell
Cell: a = 3.781 Å, c = 7.405 Å
Cs ×1 at 0.3333 0.6667 0.0000
Y ×1 at 0.0000 0.0000 0.5000
Volume 91.7 Å³ per formula unit, formation energy 0.679 eV/atom
Same arrangement of atoms: CsHo


## Relaxed crystal structure (±3 kJ/mol per atom)

SnC2N2S2
Space group P1 (No. 1), 14 atoms in the conventional cell
Cell: a = 3.983 Å, b = 4.890 Å, c = 14.564 Å, α = 87.05 °, β = 84.80 °, γ = 83.91 °
Sn ×1 at 0.8177 0.2898 0.1785; neighbours 2 C at 2.15 Å, 4 S at 2.42–3.21 Å
Sn ×1 at 0.1666 0.7046 0.8213; neighbours 2 C at 2.15 Å, 4 S at 2.42–3.21 Å
C ×1 at 0.6773 0.7014 0.1242; neighbours 1 C at 1.36 Å, 1 S at 1.74 Å, 1 Sn at 2.16 Å
C ×1 at 0.3069 0.2930 0.8757; neighbours 1 C at 1.36 Å, 1 S at 1.74 Å, 1 Sn at 2.16 Å
C ×1 at 0.9093 0.8864 0.1229; neighbours 1 C at 1.36 Å, 1 S at 1.75 Å, 1 Sn at 2.15 Å
C ×1 at 0.0750 0.1080 0.8768; neighbours 1 C at 1.36 Å, 1 S at 1.75 Å, 1 Sn at 2.15 Å
S ×1 at 0.2908 0.7170 0.0764; neighbours 2 C at 1.74 Å, 2 Sn at 3.18–3.21 Å
S ×1 at 0.2837 0.2571 0.2755; neighbours 2 Sn at 2.42–2.46 Å
S ×1 at 0.7006 0.7366 0.7242; neighbours 2 Sn at 2.42–2.46 Å
S ×1 at 0.6936 0.2771 0.9235; neighbours 2 C at 1.74 Å, 2 Sn at 3.18–3.21 Å
N ×1 at 0.2788 0.2633 0.5357; neighbours 1 N at 1.10 Å
N ×1 at 0.2409 0.2460 0.6113; neighbours 1 N at 1.10 Å
N ×1 at 0.7550 0.7435 0.3913; neighbours 1 N at 1.10 Å
N ×1 at 0.8039 0.7767 0.4627; neighbours 1 N at 1.10 Å
Volume 140.3 Å³ per formula unit, formation energy 254 kJ/mol